# Relaxed crystal structures (calculated, ±0.05 eV/atom)

PrRu2
Space group Fd-3m (No. 227), 24 atoms in the conventional cell, origin choice 2
Cell: a = 7.590 Å
Pr ×8 at 0.6250 0.1250 0.6250; neighbours 12 Ru at 3.15 Å, 4 Pr at 3.29 Å
Ru ×16 at 0.7500 0.7500 0.5000; neighbours 6 Ru at 2.68 Å, 6 Pr at 3.15 Å
Volume 54.6 Å³ per formula unit, formation energy -0.136 eV/atom

Ca2Fe3O8
Space group Cmc2_1 (No. 36), 52 atoms in the conventional cell
Cell: a = 6.220 Å, b = 9.989 Å, c = 10.125 Å
Ca ×4 at 0.5000 0.8343 0.5302; neighbours 6 O at 2.31–2.48 Å
Ca ×4 at 0.5000 0.8096 0.9176; neighbours 5 O at 2.14–2.87 Å
Fe ×8 at 0.7464 0.0766 0.7441; neighbours 6 O at 1.85–2.22 Å
Fe ×4 at 0.5000 0.6685 0.2474; neighbours 6 O at 1.78–1.96 Å
O ×4 at 0.5000 0.6550 0.6781; neighbours 2 Fe at 1.88 Å, 2 Ca at 2.34–2.87 Å
O ×8 at 0.7827 0.0820 0.1524; neighbours 2 Fe at 1.85–1.87 Å, 1 Ca at 2.31 Å
O ×4 at 0.5000 0.9895 0.3389; neighbours 2 Fe at 1.92 Å, 2 Ca at 2.16–2.48 Å
O ×8 at 0.2987 0.2306 0.8475; neighbours 2 Fe at 1.88–1.90 Å, 2 Ca at 2.14–2.33 Å
O ×4 at 0.5000 0.4706 0.8573; neighbours 3 Fe at 1.78–2.22 Å
O ×4 at 0.5000 0.1715 0.6358; neighbours 3 Fe at 1.96–2.11 Å, 1 Ca at 2.22 Å
Volume 157.3 Å³ per formula unit, formation energy -1.876 eV/atom

Gd2RuRh
Space group Fm-3m (No. 225), 16 atoms in the conventional cell
Cell: a = 6.828 Å
Gd ×8 at 0.2500 0.7500 0.7500; neighbours 4 Ru at 2.96 Å, 4 Rh at 2.96 Å, 18 Gd at 3.41–4.83 Å
Ru ×4 at 0.5000 0.0000 0.5000; neighbours 8 Gd at 2.96 Å, 6 Rh at 3.41 Å
Rh ×4 at 0.5000 0.0000 0.0000; neighbours 8 Gd at 2.96 Å, 6 Ru at 3.41 Å
Volume 79.6 Å³ per formula unit, formation energy -0.495 eV/atom

Na4WO5
Space group P-1 (No. 2), 20 atoms in the conventional cell
Cell: a = 5.622 Å, b = 5.648 Å, c = 8.408 Å, α = 101.29 °, β = 109.23 °, γ = 102.15 °
Na ×2 at 0.6962 0.4874 0.9047; neighbours 6 O at 2.30–2.53 Å
Na ×2 at 0.8779 0.4892 0.2906; neighbours 6 O at 2.28–2.72 Å
Na ×2 at 0.6979 0.0020 0.3973; neighbours 6 O at 2.29–2.45 Å
Na ×1 at 0.5000 0.5000 0.5000; neighbours 6 O at 2.27–2.73 Å
Na ×1 at 0.5000 0.0000 0.0000; neighbours 6 O at 2.28–2.34 Å
W ×2 at 0.8973 0.9975 0.7929; neighbours 6 O at 1.85–2.08 Å
O ×2 at 0.2392 0.2131 0.8438; neighbours 1 W at 1.90 Å, 5 Na at 2.29–2.53 Å
O ×2 at 0.9075 0.7798 0.5995; neighbours 1 W at 1.86 Å, 5 Na at 2.27–2.72 Å
O ×2 at 0.4351 0.2206 0.2411; neighbours 1 W at 1.91 Å, 5 Na at 2.29–2.48 Å
O ×2 at 0.0782 0.8075 0.9636; neighbours 2 W at 2.07 Å, 4 Na at 2.28–2.56 Å
O ×2 at 0.2602 0.7897 0.3159; neighbours 1 W at 1.85 Å, 5 Na at 2.30–2.73 Å
Volume 118.0 Å³ per formula unit, formation energy -2.176 eV/atom

CsRhH6N6O8
Space group P2_1/c (No. 14), 88 atoms in the conventional cell
Cell: a = 9.442 Å, b = 10.181 Å, c = 14.206 Å, β = 130.61 °
Cs ×4 at 0.3538 0.6167 0.1186; neighbours 11 O at 3.10–4.01 Å
H ×4 at 0.8242 0.7063 0.7379; neighbours 1 N at 1.02 Å
H ×4 at 0.8320 0.5493 0.7156; neighbours 1 N at 1.02 Å
H ×4 at 0.6360 0.6306 0.6229; neighbours 1 N at 1.02 Å
H ×4 at 0.0964 0.5336 0.6238; neighbours 1 N at 1.02 Å
H ×4 at 0.1816 0.6682 0.7093; neighbours 1 N at 1.02 Å
H ×4 at 0.0966 0.5515 0.7378; neighbours 1 N at 1.02 Å
Rh ×4 at 0.8151 0.6851 0.5487; neighbours 6 N at 2.03–2.07 Å
N ×4 at 0.7046 0.5088 0.4620; neighbours 2 O at 1.24 Å, 1 Rh at 2.04 Å
N ×4 at 0.5556 0.7682 0.4357; neighbours 2 O at 1.23 Å, 1 Rh at 2.04 Å
N ×4 at 0.9306 0.8594 0.6383; neighbours 2 O at 1.23 Å, 1 Rh at 2.04 Å
N ×4 at 0.8481 0.7353 0.4257; neighbours 2 O at 1.24 Å, 1 Rh at 2.03 Å
N ×4 at 0.7757 0.6372 0.6711; neighbours 3 H at 1.02 Å, 1 Rh at 2.06 Å
N ×4 at 0.0770 0.6007 0.6675; neighbours 3 H at 1.02 Å, 1 Rh at 2.07 Å
O ×4 at 0.8078 0.4144 0.4901; neighbours 1 N at 1.24 Å, 1 Cs at 3.29 Å
O ×4 at 0.5337 0.4975 0.3795; neighbours 1 N at 1.24 Å, 2 Cs at 3.15–4.01 Å
O ×4 at 0.4955 0.8185 0.3359; neighbours 1 N at 1.24 Å, 2 Cs at 3.19–3.23 Å
O ×4 at 0.4592 0.7695 0.4655; neighbours 1 N at 1.23 Å, 1 Cs at 3.14 Å
O ×4 at 0.8288 0.9509 0.6206; neighbours 1 N at 1.24 Å, 1 Cs at 3.12 Å
O ×4 at 0.1016 0.8743 0.7109; neighbours 1 N at 1.23 Å, 1 Cs at 3.39 Å
O ×4 at 0.7847 0.6640 0.3352; neighbours 1 N at 1.24 Å, 1 Cs at 3.16 Å
O ×4 at 0.9263 0.8393 0.4385; neighbours 1 N at 1.24 Å, 2 Cs at 3.10–3.58 Å
Volume 259.2 Å³ per formula unit, formation energy -0.537 eV/atom

Cs2MgFeC6N6
Space group Fm-3m (No. 225), 64 atoms in the conventional cell
Cell: a = 10.373 Å
Cs ×8 at 0.2500 0.2500 0.2500; neighbours 12 N at 3.70 Å
Mg ×4 at 0.0000 0.5000 0.0000; neighbours 6 N at 2.13 Å
Fe ×4 at 0.0000 0.5000 0.5000; neighbours 6 C at 1.89 Å
C ×24 at 0.5000 0.3178 0.0000; neighbours 1 N at 1.17 Å, 1 Fe at 1.89 Å
N ×24 at 0.0000 0.5000 0.2050; neighbours 1 C at 1.17 Å, 1 Mg at 2.13 Å, 4 Cs at 3.70 Å
Volume 279.1 Å³ per formula unit, formation energy -0.397 eV/atom

---

### Pr3RuCl3
Space group Pnma (No. 62), 28 atoms in the conventional cell
Cell: a = 14.099 Å, b = 3.959 Å, c = 12.192 Å
Pr ×4; neighbours 6 Cl at 2.88–3.20 Å
Pr ×4; neighbours 4 Cl at 3.08–3.24 Å
Pr ×4; neighbours 4 Cl at 2.91–3.05 Å
Ru ×4; neighbours 2 Ru at 3.11 Å
Cl ×4; neighbours 4 Pr at 2.90–3.20 Å
Cl ×4; neighbours 5 Pr at 2.95–3.24 Å
Cl ×4; neighbours 5 Pr at 2.88–3.08 Å
Volume 170.1 Å³ per formula unit, formation energy -1.640 eV/atom

---

### Na14Mg4Hf4Si7S5O48
Space group P1 (No. 1), 246 atoms in the conventional cell
Cell: a = 9.002 Å, b = 15.617 Å, c = 21.905 Å, α = 89.94 °, β = 89.80 °, γ = 89.78 °
Na: neighbours 5 to 8 O at 2.23–3.03 Å
Hf: neighbours 6 O at 1.91–2.33 Å
Mg: neighbours 5 to 6 O at 1.92–2.58 Å
Si: neighbours 4 O at 1.58–1.70 Å
S: neighbours 4 O at 1.45–1.52 Å
O: neighbours 0 to 1 Si at 1.58–1.70 Å, 0 to 1 Mg at 1.92–2.58 Å, 0 to 4 Na at 2.23–3.03 Å, 0 to 1 S at 1.45–1.52 Å, 0 to 1 Hf at 1.91–2.33 Å
Volume 1026.5 Å³ per formula unit, formation energy -2.669 eV/atom

---

### HfH3
Space group Pm-3m (No. 221), 4 atoms in the conventional cell
Cell: a = 3.061 Å
Hf ×1; neighbours 12 H at 2.16 Å
H ×3; neighbours 4 Hf at 2.16 Å
Volume 28.7 Å³ per formula unit, formation energy -0.237 eV/atom

---

### KSrWSbO6
Space group P1 (No. 1), 40 atoms in the conventional cell
Cell: a = 8.359 Å, b = 8.433 Å, c = 8.453 Å, α = 88.72 °, β = 87.13 °, γ = 87.77 °
K ×1; neighbours 10 O at 2.60–3.40 Å
K ×1; neighbours 11 O at 2.51–3.51 Å
K ×1; neighbours 12 O at 2.46–3.47 Å
K ×1; neighbours 10 O at 2.76–3.52 Å
Sr ×1; neighbours 11 O at 2.48–3.37 Å
Sr ×1; neighbours 7 O at 2.50–2.81 Å
Sr ×1; neighbours 8 O at 2.43–3.30 Å
Sr ×1; neighbours 10 O at 2.42–3.25 Å
Sb ×1; neighbours 3 O at 1.94–1.99 Å
Sb ×1; neighbours 3 O at 1.96–2.02 Å
Sb ×1; neighbours 3 O at 1.95–1.98 Å
Sb ×1; neighbours 3 O at 1.95–2.03 Å
W ×1; neighbours 6 O at 1.78–2.20 Å
W ×1; neighbours 6 O at 1.78–2.14 Å
W ×1; neighbours 6 O at 1.79–2.15 Å
W ×1; neighbours 6 O at 1.79–2.21 Å
O ×1; neighbours 1 W at 1.82 Å, 2 Sr at 2.54–3.37 Å, 2 K at 2.79 Å
O ×1; neighbours 1 Sb at 1.98 Å, 1 W at 2.14 Å, 2 Sr at 2.72–3.11 Å, 2 K at 2.94–3.20 Å
O ×1; neighbours 1 Sb at 2.02 Å, 1 W at 2.07 Å, 1 K at 2.53 Å, 2 Sr at 2.86–2.99 Å
O ×1; neighbours 1 Sb at 1.94 Å, 1 W at 2.10 Å, 1 Sr at 2.48 Å, 2 K at 3.07–3.16 Å
O ×1; neighbours 1 W at 1.78 Å, 2 K at 2.60–3.52 Å, 1 Sr at 2.63 Å
O ×1; neighbours 1 W at 1.79 Å, 1 Sr at 2.49 Å, 1 K at 2.81 Å
O ×1; neighbours 1 W at 1.82 Å, 2 Sr at 2.49 Å, 1 K at 3.36 Å
O ×1; neighbours 1 W at 1.82 Å, 2 Sr at 2.43–2.68 Å, 2 K at 3.27–3.38 Å
O ×1; neighbours 1 W at 1.80 Å, 2 K at 2.51–3.03 Å, 1 Sr at 2.66 Å
O ×1; neighbours 1 Sb at 2.03 Å, 1 W at 2.15 Å, 2 K at 2.71–2.82 Å, 2 Sr at 2.81–2.93 Å
O ×1; neighbours 1 W at 1.96 Å, 1 Sb at 1.97 Å, 2 K at 2.46–2.77 Å
O ×1; neighbours 1 Sb at 1.97 Å, 1 W at 1.99 Å, 2 K at 2.56–2.90 Å, 1 Sr at 3.30 Å
O ×1; neighbours 1 Sb at 1.97 Å, 1 W at 2.10 Å, 1 Sr at 2.42 Å, 2 K at 3.11–3.40 Å
O ×1; neighbours 1 W at 1.78 Å, 1 Sr at 2.59 Å, 1 K at 2.62 Å
O ×1; neighbours 1 W at 1.81 Å, 2 Sr at 2.68–3.08 Å, 2 K at 2.91–3.05 Å
O ×1; neighbours 1 W at 1.83 Å, 1 Sr at 2.59 Å, 2 K at 2.83–2.86 Å
O ×1; neighbours 1 Sb at 1.95 Å, 1 W at 2.20 Å, 2 Sr at 2.50–3.02 Å, 2 K at 2.93–3.51 Å
O ×1; neighbours 1 Sb at 1.96 Å, 1 W at 2.21 Å, 2 Sr at 2.50–3.14 Å, 2 K at 2.84–3.41 Å
O ×1; neighbours 1 Sb at 1.95 Å, 1 W at 2.12 Å, 2 Sr at 2.51–3.21 Å, 1 K at 2.65 Å
O ×1; neighbours 1 Sb at 1.99 Å, 1 W at 2.05 Å, 2 K at 2.77–3.47 Å, 2 Sr at 2.79–2.88 Å
O ×1; neighbours 1 Sb at 1.99 Å, 1 W at 2.06 Å, 2 Sr at 2.70–3.25 Å, 2 K at 3.00–3.40 Å
O ×1; neighbours 1 W at 1.79 Å, 1 Sr at 2.58 Å, 2 K at 2.76–3.34 Å
O ×1; neighbours 1 W at 1.82 Å, 1 Sr at 2.64 Å, 2 K at 2.84–2.94 Å
O ×1; neighbours 1 W at 1.82 Å, 2 Sr at 2.75–2.97 Å, 2 K at 2.85–3.17 Å
Volume 148.6 Å³ per formula unit, formation energy -2.298 eV/atom

---

### MnP4O12
Space group C2/c (No. 15), 68 atoms in the conventional cell
Cell: a = 11.473 Å, b = 8.067 Å, c = 9.408 Å, β = 116.71 °
Mn ×4; neighbours 6 O at 1.87–1.90 Å
P ×8; neighbours 4 O at 1.43–1.63 Å
P ×8; neighbours 4 O at 1.49–1.56 Å
O ×8; neighbours 2 P at 1.56–1.63 Å
O ×8; neighbours 1 P at 1.49 Å, 1 Mn at 1.90 Å
O ×8; neighbours 1 P at 1.54 Å, 1 Mn at 1.87 Å
O ×8; neighbours 1 P at 1.51 Å, 1 Mn at 1.90 Å
O ×8; neighbours 2 P at 1.56–1.61 Å
O ×8; neighbours 1 P at 1.43 Å
Volume 194.4 Å³ per formula unit, formation energy -2.195 eV/atom

---

### CsMg6Nb
Space group P-6m2 (No. 187), 8 atoms in the conventional cell
Cell: a = 6.629 Å, c = 5.207 Å
Cs ×1; neighbours 12 Mg at 3.31 Å, 6 Nb at 4.63 Å, 2 Cs at 5.21 Å
Mg ×3; neighbours 6 Mg at 3.01–3.25 Å, 2 Nb at 3.13 Å, 2 Cs at 3.32 Å
Mg ×3; neighbours 6 Mg at 3.09–3.25 Å, 2 Cs at 3.31 Å, 2 Nb at 3.32 Å
Nb ×1; neighbours 12 Mg at 3.13–3.32 Å, 6 Cs at 4.63 Å
Volume 198.2 Å³ per formula unit, formation energy 0.436 eV/atom

---

# Ba2PrRuO6 polymorphs (±7 meV/atom)

A) C2/m, 150.6 Å³ per formula unit, energy above the lowest 0 meV/atom; a = 10.335 Å, b = 5.960 Å, c = 5.995 Å, β = 125.3 °
   Ba (0.751, 0.000, 0.252): 12 O at 2.79–3.22 Å
   Pr (0.500, 0.500, 0.000): 6 O at 2.29 Å
   Ru (0.500, 0.000, 0.500): 6 O at 1.95 Å
   O (0.519, 0.769, 0.290): 1 Ru at 1.95 Å, 1 Pr at 2.29 Å, 4 Ba at 2.86–3.12 Å
   O (0.770, 0.500, 0.233): 1 Ru at 1.95 Å, 1 Pr at 2.29 Å, 4 Ba at 2.79–3.22 Å

B) P2_1/c, 150.6 Å³ per formula unit, energy above the lowest 0 meV/atom; a = 5.996 Å, b = 5.959 Å, c = 10.334 Å, β = 125.3 °
   Ba (0.252, 0.501, 0.751): 12 O at 2.78–3.22 Å
   Pr (0.000, 0.500, 0.000): 6 O at 2.29 Å
   Ru (0.500, 0.500, 0.500): 6 O at 1.95 Å
   O (0.292, 0.767, 0.019): 1 Ru at 1.95 Å, 1 Pr at 2.29 Å, 4 Ba at 2.85–3.14 Å
   O (0.288, 0.230, 0.020): 1 Ru at 1.95 Å, 1 Pr at 2.29 Å, 4 Ba at 2.87–3.11 Å
   O (0.232, 1.000, 0.770): 1 Ru at 1.95 Å, 1 Pr at 2.29 Å, 4 Ba at 2.78–3.22 Å

C) Fm-3m, 150.8 Å³ per formula unit, energy above the lowest 2 meV/atom; a = 8.449 Å
   Ba (0.750, 0.750, 0.250): 12 O at 2.99 Å
   Pr (0.000, 0.000, 0.000): 6 O at 2.27 Å
   Ru (0.500, 0.000, 0.000): 6 O at 1.95 Å
   O (0.000, 0.500, 0.231): 1 Ru at 1.95 Å, 1 Pr at 2.27 Å, 4 Ba at 2.99 Å

---

# RuPtGa2 polymorphs (±3 kJ/mol)

A) Fm-3m, 55.4 Å³ per formula unit, relative energy 18.6 kJ/mol
   Ga: 4 Ru at 2.62 Å, 4 Pt at 2.62 Å, 6 Ga at 3.03 Å
   Ru: 8 Ga at 2.62 Å, 6 Pt at 3.03 Å
   Pt: 8 Ga at 2.62 Å, 6 Ru at 3.03 Å
B) P4/mmm, 55.4 Å³ per formula unit, relative energy 0.0 kJ/mol
   Ga: 4 Ru at 2.62 Å, 4 Pt at 2.62 Å, 4 Ga at 2.95 Å
   Ru: 8 Ga at 2.62 Å, 4 Pt at 2.95 Å, 2 Ru at 3.17 Å
   Pt: 8 Ga at 2.62 Å, 4 Ru at 2.95 Å, 2 Pt at 3.17 Å

---

# Y2RuPt polymorphs (±7 meV/atom)

1) Fm-3m, 79.5 Å³ per formula unit, energy above the lowest 0 meV/atom
   Y: 4 Pt at 2.96 Å, 4 Ru at 2.96 Å, 6 Y at 3.41 Å
   Ru: 8 Y at 2.96 Å, 6 Pt at 3.41 Å
   Pt: 8 Y at 2.96 Å, 6 Ru at 3.41 Å
2) Amm2, 84.5 Å³ per formula unit, energy above the lowest 86 meV/atom
   Y: 3 Pt at 2.91–2.99 Å, 4 Ru at 2.92 Å, 10 Y at 3.63–4.38 Å
   Y: 3 Ru at 2.88–3.02 Å, 4 Pt at 2.93 Å, 10 Y at 3.63–4.38 Å
   Ru: 2 Pt at 2.79 Å, 7 Y at 2.88–3.02 Å
   Pt: 2 Ru at 2.79 Å, 7 Y at 2.91–2.99 Å

---

# Relaxed crystal structure (±3 kJ/mol per atom)

RbRuF6
Space group R-3m (No. 166), 24 atoms in the conventional cell
Cell: a = 7.604 Å, c = 7.480 Å
Rb ×3 at 0.0000 0.0000 0.5000
Ru ×3 at 0.6667 0.3333 0.3333
F ×18 at 0.7803 0.5605 0.4797
Volume 124.9 Å³ per formula unit, formation energy -1650 kJ/mol
Same arrangement of atoms: PbPtF6, BaPbF6, NdAlH6, LaAlH6